Crystal structures of NaZnO3 (calculated, machine-learned potential, ±7 meV/atom)

A) Pm-3m, 61.9 Å³ per formula unit, relative energy 327 meV/atom; a = 3.955 Å
   Na: 12 O at 2.80 Å
   Zn: 6 O at 1.98 Å
   O: 2 Zn at 1.98 Å, 4 Na at 2.80 Å

B) P1, 101.8 Å³ per formula unit, relative energy 0 meV/atom; a = 3.955 Å, b = 14.098 Å, c = 14.614 Å, α = 90.1 °, β = 90.0 °, γ = 90.0 °
   Na: 4 to 5 O at 2.22–3.01 Å
   Zn: 4 O at 1.82–1.99 Å
   O: 0 to 3 Zn at 1.82–1.99 Å, 0 to 3 Na at 2.22–3.01 Å, 0 to 1 O at 1.21 Å

Crystal structures of Na3Zn (±0.6 kcal/mol)

1) P6_3/mmc, 113.5 Å³ per formula unit, energy above the lowest 0.0 kcal/mol; a = 6.920 Å, c = 5.475 Å
   Na (0.350, 0.175, 0.750): 8 Na at 3.29–3.63 Å, 4 Zn at 3.33–3.46 Å
   Zn (0.667, 0.333, 0.250): 12 Na at 3.33–3.46 Å
2) Pm-3m, 114.9 Å³ per formula unit, energy above the lowest 0.9 kcal/mol; a = 4.862 Å
   Na (0.500, 0.500, 0.000): 8 Na at 3.44 Å, 4 Zn at 3.44 Å
   Zn (0.000, 0.000, 0.000): 12 Na at 3.44 Å
3) I4/mmm, 112.7 Å³ per formula unit, energy above the lowest 0.5 kcal/mol; a = 5.069 Å, c = 8.771 Å
   Na (0.500, 0.000, 0.750): 4 Zn at 3.35 Å, 8 Na at 3.35–3.58 Å
   Na (0.500, 0.500, 0.000): 8 Na at 3.35 Å, 4 Zn at 3.58 Å
   Zn (0.000, 0.000, 0.000): 12 Na at 3.35–3.58 Å